# Crystal structures (computed, ±0.05 eV/atom)

CoSbP2O8
Space group P-1 (No. 2), 48 atoms in the conventional cell
Cell: a = 7.793 Å, b = 7.880 Å, c = 10.666 Å, α = 103.03 °, β = 104.07 °, γ = 104.09 °
Co ×2 at 0.1814 0.4286 0.2184; neighbours 5 O at 1.97–2.13 Å
Co ×2 at 0.3119 0.0637 0.7830; neighbours 5 O at 1.97–2.18 Å
Sb ×2 at 0.7393 0.4831 0.3014; neighbours 5 O at 2.15–2.41 Å, 1 P at 2.87 Å
Sb ×2 at 0.2448 0.9976 0.2905; neighbours 6 O at 1.92–2.04 Å, 1 P at 2.76 Å
P ×2 at 0.3639 0.1172 0.0924; neighbours 4 O at 1.49–1.61 Å, 1 Sb at 2.76 Å
P ×2 at 0.8771 0.6276 0.1078; neighbours 4 O at 1.49–1.57 Å, 1 Sb at 2.87 Å
P ×2 at 0.0143 0.2418 0.4122; neighbours 4 O at 1.51–1.60 Å
P ×2 at 0.4957 0.7718 0.4116; neighbours 4 O at 1.49–1.58 Å
O ×2 at 0.7415 0.9789 0.0535; neighbours 1 P at 1.49 Å, 1 Co at 1.97 Å
O ×2 at 0.1981 0.4541 0.0420; neighbours 1 P at 1.49 Å, 1 Co at 1.97 Å
O ×2 at 0.5299 0.2783 0.1161; neighbours 1 P at 1.50 Å, 1 Sb at 2.21 Å
O ×2 at 0.0512 0.7966 0.1426; neighbours 1 P at 1.55 Å, 1 Sb at 1.96 Å
O ×2 at 0.6496 0.8999 0.3863; neighbours 1 P at 1.49 Å, 1 Co at 1.97 Å
O ×2 at 0.1530 0.3969 0.3937; neighbours 1 P at 1.51 Å, 1 Co at 2.00 Å
O ×2 at 0.4508 0.1990 0.4316; neighbours 1 P at 1.57 Å, 1 Sb at 1.97 Å
O ×2 at 0.9680 0.7251 0.4391; neighbours 1 P at 1.51 Å, 1 Sb at 2.19 Å
O ×2 at 0.2280 0.1688 0.1757; neighbours 1 P at 1.61 Å, 1 Sb at 2.02 Å, 1 Co at 2.13 Å
O ×2 at 0.7328 0.6765 0.1760; neighbours 1 P at 1.56 Å, 1 Co at 2.13 Å, 1 Sb at 2.24 Å
O ×2 at 0.4157 0.9790 0.1737; neighbours 1 P at 1.60 Å, 1 Sb at 2.04 Å, 1 Co at 2.18 Å
O ×2 at 0.9274 0.4878 0.1835; neighbours 1 P at 1.57 Å, 1 Co at 2.11 Å, 1 Sb at 2.15 Å
O ×2 at 0.0486 0.0511 0.3557; neighbours 1 P at 1.60 Å, 1 Sb at 1.92 Å
O ×2 at 0.4508 0.5725 0.3342; neighbours 1 P at 1.51 Å, 1 Co at 2.04 Å
O ×2 at 0.8160 0.2102 0.3230; neighbours 1 P at 1.53 Å, 1 Co at 2.06 Å, 1 Sb at 2.41 Å
O ×2 at 0.3060 0.8144 0.3696; neighbours 1 P at 1.58 Å, 1 Sb at 1.93 Å
Volume 146.8 Å³ per formula unit, formation energy -2.045 eV/atom

CaMg6Cr
Space group Amm2 (No. 38), 16 atoms in the conventional cell
Cell: a = 5.153 Å, b = 6.514 Å, c = 11.325 Å
Ca ×2 at 0.0000 0.0000 0.1667; neighbours 10 Mg at 3.23–3.27 Å, 2 Cr at 3.26 Å
Mg ×4 at 0.0000 0.2452 0.4188; neighbours 8 Mg at 3.16–3.32 Å, 2 Cr at 3.20–3.33 Å, 2 Ca at 3.26 Å
Mg ×4 at 0.5000 0.7346 0.0834; neighbours 8 Mg at 3.06–3.46 Å, 2 Cr at 3.13 Å, 2 Ca at 3.24 Å
Mg ×2 at 0.5000 0.0000 0.3388; neighbours 10 Mg at 3.16–3.37 Å, 2 Ca at 3.23 Å
Mg ×2 at 0.5000 0.5000 0.3267; neighbours 10 Mg at 3.15–3.38 Å, 2 Cr at 3.17 Å
Cr ×2 at 0.0000 0.5000 0.1634; neighbours 10 Mg at 3.13–3.33 Å, 2 Ca at 3.26 Å
Volume 190.1 Å³ per formula unit, formation energy 0.164 eV/atom